Crystal structure (computed, machine-learned potential, ±3 kJ/mol per atom)

LiMg14BiO16
Space group P4/mmm (No. 123), 32 atoms in the conventional cell
Cell: a = 8.542 Å, c = 4.290 Å
Li ×1 at 0.0000 0.0000 0.0000; neighbours 6 O at 2.15–2.19 Å
Mg ×2 at 0.0000 0.5000 0.0000; neighbours 6 O at 2.00–2.15 Å
Mg ×4 at 0.0000 0.2411 0.5000; neighbours 6 O at 2.06–2.21 Å
Mg ×4 at 0.5000 0.2329 0.5000; neighbours 6 O at 1.99–2.28 Å
Mg ×4 at 0.2368 0.2368 0.0000; neighbours 6 O at 2.03–2.25 Å
Bi ×1 at 0.5000 0.5000 0.0000; neighbours 6 O at 2.15–2.27 Å
O ×4 at 0.2559 0.0000 0.0000; neighbours 5 Mg at 2.03–2.15 Å, 1 Li at 2.19 Å
O ×4 at 0.2338 0.5000 0.0000; neighbours 5 Mg at 2.00–2.25 Å, 1 Bi at 2.27 Å
O ×4 at 0.2520 0.2520 0.5000; neighbours 6 Mg at 2.12–2.16 Å
O ×1 at 0.0000 0.0000 0.5000; neighbours 4 Mg at 2.06 Å, 2 Li at 2.15 Å
O ×2 at 0.0000 0.5000 0.5000; neighbours 6 Mg at 1.99–2.21 Å
O ×1 at 0.5000 0.5000 0.5000; neighbours 2 Bi at 2.15 Å, 4 Mg at 2.28 Å
Volume 313.1 Å³ per formula unit, formation energy -8734 kJ/mol
Same arrangement of atoms: LiMg14CeO16, Mg14TiVO16, Mg14CoTiO16, Mg14CdHfO16